# Crystal structure (computed, ±0.03 eV/atom)

### Li3FeC3O9
Space group Ama2 (No. 40), 64 atoms in the conventional cell
Cell: a = 9.863 Å, b = 9.142 Å, c = 7.268 Å
Li ×4 at 0.5000 0.5000 0.4017; neighbours 4 O at 2.01–2.13 Å
Li ×4 at 0.2500 0.4801 0.1216; neighbours 6 O at 1.98–2.23 Å
Li ×4 at 0.2500 0.2276 0.0093; neighbours 4 O at 1.89–1.97 Å
Fe ×4 at 0.2500 0.7839 0.0942; neighbours 7 O at 1.99–2.28 Å
C ×8 at 0.4873 0.7084 0.1392; neighbours 3 O at 1.24–1.31 Å
C ×4 at 0.2500 0.5232 0.7727; neighbours 3 O at 1.26–1.30 Å
O ×8 at 0.4458 0.8226 0.0475; neighbours 1 C at 1.30 Å, 1 Fe at 1.99 Å, 1 Li at 2.01 Å
O ×8 at 0.3885 0.6380 0.2207; neighbours 1 C at 1.31 Å, 2 Li at 2.11 Å, 1 Fe at 2.12 Å
O ×8 at 0.3924 0.3294 0.1489; neighbours 1 C at 1.24 Å, 2 Li at 1.97 Å
O ×4 at 0.2500 0.6288 0.8845; neighbours 1 C at 1.26 Å, 1 Fe at 2.08 Å, 1 Li at 2.20 Å
O ×4 at 0.2500 0.5331 0.5967; neighbours 1 C at 1.28 Å, 1 Li at 1.89 Å, 1 Fe at 2.28 Å
O ×4 at 0.2500 0.3904 0.8356; neighbours 1 C at 1.30 Å, 2 Li at 1.95–2.23 Å, 1 Fe at 2.01 Å
Volume 163.8 Å³ per formula unit, formation energy -1.809 eV/atom

* * *

# Mg14FeCO16 polymorphs (±5 kcal/mol)

A) P4mm, 300.8 Å³ per formula unit, relative energy 1.5 kcal/mol
   Mg: 6 O at 2.00–2.32 Å
   Fe: 6 O at 2.07–2.14 Å
   C: 1 O at 1.21 Å
   O: 4 to 6 Mg at 2.00–2.32 Å, 0 to 2 Fe at 2.07–2.14 Å, 0 to 1 C at 1.21 Å

B) Pmm2, 300.8 Å³ per formula unit, relative energy 0.0 kcal/mol
   Mg: 6 O at 2.01–2.33 Å
   Fe: 6 O at 2.01–2.21 Å
   C: 1 O at 1.21 Å
   O: 4 to 6 Mg at 2.01–2.33 Å, 0 to 2 Fe at 2.01–2.21 Å, 0 to 1 C at 1.21 Å